# Relaxed crystal structure (calculated, ±5 kJ/mol per atom)

KRh2P2
Space group I4/mmm (No. 139), 10 atoms in the conventional cell
Cell: a = 3.880 Å, c = 12.913 Å
K ×2 at 0.0000 0.0000 0.0000; neighbours 8 P at 3.36 Å, 8 Rh at 3.77 Å, 4 K at 3.88 Å
P ×4 at 0.5000 0.5000 0.1506; neighbours 4 Rh at 2.33 Å, 4 K at 3.36 Å
Rh ×4 at 0.5000 0.0000 0.2500; neighbours 4 P at 2.33 Å, 4 Rh at 2.74 Å, 4 K at 3.77 Å
Volume 97.2 Å³ per formula unit, formation energy −337 kJ/mol